Pm3Hg polymorphs (calculated, from a machine-learned potential, ±0.6 kcal/mol)

a) I4/mmm, 110.4 Å³ per formula unit, relative energy 2.8 kcal/mol; a = 4.724 Å, c = 9.894 Å
   Pm (0.000, 0.500, 0.250): 14 Pm at 3.34–4.95 Å, 4 Hg at 3.42 Å
   Pm (0.500, 0.500, 0.000): 4 Hg at 3.34 Å, 12 Pm at 3.42–4.72 Å
   Hg (0.000, 0.000, 0.000): 12 Pm at 3.34–3.42 Å

b) P6_3/mmc, 111.3 Å³ per formula unit, relative energy 0.0 kcal/mol; a = 6.867 Å, c = 5.449 Å
   Pm (0.174, 0.349, 0.250): 14 Pm at 3.28–4.96 Å, 4 Hg at 3.32–3.43 Å
   Hg (0.333, 0.667, 0.750): 12 Pm at 3.32–3.43 Å


Pm3Ho polymorphs (±3 kJ/mol)

a) I4/mmm, 127.1 Å³ per formula unit, relative energy 2.6 kJ/mol
   Pm: 8 Pm at 3.55 Å, 4 Ho at 3.56 Å
   Pm: 4 Ho at 3.55 Å, 8 Pm at 3.56 Å
   Ho: 12 Pm at 3.55 Å
b) P6_3/mmc, 128.8 Å³ per formula unit, relative energy 0.0 kJ/mol
   Pm: 4 Ho at 3.54–3.59 Å, 8 Pm at 3.56–3.62 Å
   Ho: 12 Pm at 3.54–3.59 Å


Pm3Pr polymorphs

1) I4/mmm, 130.2 Å³ per formula unit, relative energy 0.0 kJ/mol
   Pm: 4 Pr at 3.58 Å, 8 Pm at 3.58 Å
   Pm: 8 Pm at 3.58 Å, 4 Pr at 3.59 Å
   Pr: 12 Pm at 3.58 Å, 4 Pr at 5.07 Å
2) P6_3/mmc, 132.1 Å³ per formula unit, relative energy 0.5 kJ/mol
   Pm: 8 Pm at 3.58–3.63 Å, 4 Pr at 3.59–3.62 Å
   Pr: 12 Pm at 3.59–3.62 Å